## Crystal structures (computed, from a machine-learned potential, ±0.05 eV/atom)

### RbCoN
Space group Pnma (No. 62), 12 atoms in the conventional cell
Cell: a = 10.032 Å, b = 3.504 Å, c = 6.768 Å
Rb ×4 at 0.1774 0.2500 0.5360; neighbours 4 N at 2.95–3.37 Å
Co ×4 at 0.0226 0.2500 0.1094; neighbours 3 N at 1.80–1.95 Å, 2 Co at 2.34 Å
N ×4 at 0.4638 0.2500 0.6651; neighbours 3 Co at 1.80–1.95 Å, 4 Rb at 2.95–3.37 Å
Volume 59.5 Å³ per formula unit, formation energy 0.035 eV/atom

### CoReN2
Space group P6_3/mmc (No. 194), 8 atoms in the conventional cell
Cell: a = 2.800 Å, c = 11.293 Å
Co ×2 at 0.0000 0.0000 0.0000; neighbours 6 N at 2.23 Å
Re ×2 at 0.6667 0.3333 0.2500; neighbours 6 N at 2.07 Å, 6 Re at 2.80 Å
N ×4 at 0.6667 0.3333 0.6356; neighbours 3 Re at 2.07 Å, 3 Co at 2.23 Å
Volume 38.3 Å³ per formula unit, formation energy 0.310 eV/atom

### Co4RuN4
Space group P-1 (No. 2), 18 atoms in the conventional cell
Cell: a = 4.742 Å, b = 4.873 Å, c = 7.734 Å, α = 105.62 °, β = 93.35 °, γ = 96.74 °
Co ×2 at 0.2212 0.5726 0.7857; neighbours 4 N at 1.81–2.04 Å
Co ×2 at 0.2439 0.2151 0.0733; neighbours 4 N at 1.87–2.02 Å, 1 Ru at 2.66 Å
Co ×2 at 0.2330 0.4051 0.4328; neighbours 4 N at 1.83–2.55 Å
Co ×2 at 0.7684 0.9947 0.3663; neighbours 4 N at 1.87–2.00 Å, 1 Ru at 2.48 Å
Ru ×2 at 0.2674 0.8094 0.2437; neighbours 4 N at 1.94–2.07 Å, 2 Co at 2.48–2.66 Å
N ×2 at 0.0237 0.7244 0.4210; neighbours 5 Co at 1.88–2.04 Å, 1 Ru at 1.94 Å
N ×2 at 0.1463 0.8089 0.9964; neighbours 3 Co at 1.81–1.90 Å, 1 Ru at 1.96 Å
N ×2 at 0.6440 0.7264 0.1436; neighbours 3 Co at 1.85–1.87 Å, 1 Ru at 2.03 Å
N ×2 at 0.5088 0.7814 0.7045; neighbours 5 Co at 1.83–2.55 Å, 1 Ru at 2.07 Å
Volume 85.1 Å³ per formula unit, formation energy 0.384 eV/atom

### Co2SbN3
Space group P-1 (No. 2), 24 atoms in the conventional cell
Cell: a = 5.709 Å, b = 7.184 Å, c = 7.890 Å, α = 94.03 °, β = 93.12 °, γ = 111.81 °
Co ×2 at 0.4219 0.5478 0.1346; neighbours 4 N at 1.82–1.98 Å, 2 Co at 2.48 Å
Co ×2 at 0.0732 0.5114 0.3546; neighbours 4 N at 1.79–1.98 Å, 1 Co at 2.48 Å
Co ×2 at 0.3409 0.3006 0.4475; neighbours 5 N at 1.86–2.18 Å
Co ×2 at 0.9900 0.3049 0.0323; neighbours 4 N at 1.83–2.05 Å, 1 Co at 2.48 Å, 1 Sb at 2.61 Å
Sb ×2 at 0.7791 0.0534 0.3904; neighbours 3 N at 2.02–2.07 Å
Sb ×2 at 0.3000 0.0538 0.1075; neighbours 3 N at 2.02–2.09 Å, 1 Co at 2.61 Å
N ×2 at 0.5585 0.1979 0.3049; neighbours 2 Sb at 2.02 Å, 1 Co at 2.02 Å
N ×2 at 0.4245 0.5581 0.3703; neighbours 4 Co at 1.85–1.90 Å
N ×2 at 0.1102 0.5764 0.1398; neighbours 4 Co at 1.79–1.92 Å
N ×2 at 0.6883 0.7011 0.0247; neighbours 3 Co at 1.82–1.98 Å, 1 Sb at 2.09 Å
N ×2 at 0.9712 0.6850 0.4733; neighbours 3 Co at 1.79–1.98 Å, 1 Sb at 2.07 Å
N ×2 at 0.0597 0.1586 0.2316; neighbours 2 Sb at 2.04 Å, 2 Co at 2.05–2.18 Å
Volume 74.6 Å³ per formula unit, formation energy 0.557 eV/atom

### Co3SbN
Space group Ama2 (No. 40), 20 atoms in the conventional cell
Cell: a = 7.519 Å, b = 5.731 Å, c = 5.362 Å
Co ×8 at 0.4741 0.7263 0.2737; neighbours 2 N at 1.97–1.99 Å, 4 Sb at 2.47–3.02 Å
Co ×4 at 0.2500 0.0487 0.4546; neighbours 2 N at 1.92 Å, 4 Sb at 2.46–3.21 Å
Sb ×4 at 0.2500 0.4910 0.4992; neighbours 12 Co at 2.46–3.21 Å
N ×4 at 0.5000 0.0000 0.4987; neighbours 6 Co at 1.92–1.99 Å
Volume 57.8 Å³ per formula unit, formation energy 0.043 eV/atom

### Co7SiN6
Space group Pnma (No. 62), 56 atoms in the conventional cell
Cell: a = 5.471 Å, b = 12.685 Å, c = 7.475 Å
Co ×8 at 0.7527 0.9810 0.9952; neighbours 3 N at 1.88–1.97 Å, 2 Co at 2.51 Å
Co ×8 at 0.0204 0.6115 0.7502; neighbours 4 N at 1.90–1.96 Å, 1 Co at 2.52 Å
Co ×8 at 0.5057 0.1009 0.7643; neighbours 4 N at 1.89–1.98 Å, 2 Co at 2.51–2.57 Å
Co ×4 at 0.2689 0.7500 0.0727; neighbours 5 N at 1.97–2.12 Å, 2 Co at 2.57 Å
Si ×4 at 0.7804 0.7500 0.9988; neighbours 4 N at 1.73–1.74 Å
N ×4 at 0.0318 0.7500 0.8593; neighbours 1 Si at 1.73 Å, 3 Co at 1.94–2.06 Å
N ×4 at 0.5549 0.2500 0.6968; neighbours 1 Si at 1.73 Å, 4 Co at 1.97–2.00 Å
N ×8 at 0.7622 0.5041 0.7436; neighbours 6 Co at 1.88–1.96 Å
N ×8 at 0.0612 0.6504 0.5067; neighbours 1 Si at 1.74 Å, 4 Co at 1.90–2.12 Å
Volume 129.7 Å³ per formula unit, formation energy 0.136 eV/atom


## Crystal structures (±0.05 eV per atom)

Co17Sm2N3
Space group R-3m (No. 166), 66 atoms in the conventional cell
Cell: a = 8.522 Å, c = 12.347 Å
Sm ×6 at 0.6667 0.3333 0.9881; neighbours 3 N at 2.46 Å, 16 Co at 3.10–3.30 Å
Co ×9 at 0.8333 0.1667 0.1667; neighbours 10 Co at 2.41–2.62 Å, 2 Sm at 3.30 Å
Co ×18 at 0.2800 0.2800 0.0000; neighbours 1 N at 1.87 Å, 10 Co at 2.39–2.65 Å, 2 Sm at 3.10 Å
Co ×18 at 0.4924 0.5076 0.8483; neighbours 1 N at 1.88 Å, 9 Co at 2.41–2.65 Å, 2 Sm at 3.10 Å
Co ×6 at 0.6667 0.3333 0.2395; neighbours 13 Co at 2.32–2.65 Å, 1 Sm at 3.10 Å
N ×9 at 0.8333 0.1667 0.6667; neighbours 4 Co at 1.87 Å, 2 Sm at 2.46 Å
Volume 258.8 Å³ per formula unit, formation energy -3.74 eV per formula unit

Co17Sm2N2
Space group C2/m (No. 12), 42 atoms in the conventional cell
Cell: a = 9.486 Å, b = 8.421 Å, c = 6.424 Å, β = 98.76 °
Sm ×4 at 0.1558 0.5000 0.8466; neighbours 2 N at 2.44 Å, 19 Co at 3.03–3.35 Å
Co ×4 at 0.4040 0.5000 0.5928; neighbours 13 Co at 2.32–2.68 Å, 1 Sm at 3.06 Å
Co ×4 at 0.8476 0.5000 0.6334; neighbours 9 Co at 2.40–2.60 Å, 3 Sm at 3.03–3.35 Å
Co ×8 at 0.1004 0.7562 0.1615; neighbours 1 N at 1.88 Å, 9 Co at 2.41–2.69 Å, 3 Sm at 3.06–3.24 Å
Co ×4 at 0.0000 0.7132 0.5000; neighbours 10 Co at 2.39–2.68 Å, 2 Sm at 3.06 Å
Co ×8 at 0.8613 0.1415 0.2218; neighbours 1 N at 1.88 Å, 10 Co at 2.38–2.69 Å, 2 Sm at 3.05–3.10 Å
Co ×2 at 0.0000 0.0000 0.0000; neighbours 10 Co at 2.40–2.64 Å, 2 Sm at 3.26 Å
Co ×4 at 0.7500 0.7500 0.5000; neighbours 10 Co at 2.39–2.58 Å, 2 Sm at 3.29 Å
N ×4 at 0.2500 0.7500 0.0000; neighbours 4 Co at 1.88 Å, 2 Sm at 2.44 Å
Volume 253.6 Å³ per formula unit, formation energy -2.89 eV per formula unit

Co7SnN6
Space group P-1 (No. 2), 56 atoms in the conventional cell
Cell: a = 5.992 Å, b = 9.053 Å, c = 10.549 Å, α = 88.15 °, β = 87.27 °, γ = 88.23 °
Co ×2 at 0.7763 0.0416 0.0194; neighbours 3 N at 1.78–2.03 Å
Co ×2 at 0.7633 0.5156 0.4964; neighbours 2 N at 1.78–1.82 Å
Co ×2 at 0.7186 0.4676 0.9788; neighbours 2 N at 1.78–1.85 Å, 3 Co at 2.54–2.58 Å
Co ×2 at 0.6973 0.9571 0.4805; neighbours 3 N at 1.79–2.18 Å, 1 Co at 2.49 Å
Co ×2 at 0.7604 0.2497 0.3349; neighbours 4 N at 1.85–1.93 Å
Co ×2 at 0.7033 0.2559 0.8219; neighbours 4 N at 1.88–1.92 Å, 1 Sn at 2.56 Å, 1 Co at 2.58 Å
Co ×2 at 0.7971 0.7351 0.6577; neighbours 4 N at 1.81–2.05 Å, 1 Sn at 2.58 Å
Co ×2 at 0.7407 0.7472 0.1608; neighbours 4 N at 1.81–1.98 Å, 1 Co at 2.48 Å
Co ×2 at 0.4735 0.2520 0.0582; neighbours 3 N at 1.81–1.89 Å, 2 Co at 2.54–2.57 Å
Co ×2 at 0.9721 0.2558 0.5613; neighbours 3 N at 1.82–1.87 Å, 1 Co at 2.56 Å
Co ×2 at 0.9444 0.7007 0.9555; neighbours 4 N at 1.84–1.92 Å, 3 Co at 2.48–2.54 Å
Co ×2 at 0.4561 0.7335 0.4266; neighbours 3 N at 1.80–1.82 Å, 1 Co at 2.56 Å
Co ×2 at 0.4894 0.0256 0.2413; neighbours 4 N at 1.90–1.93 Å
Co ×2 at 0.0126 0.4848 0.7552; neighbours 4 N at 1.87–1.98 Å
Sn ×2 at 0.9540 0.9843 0.2650; neighbours 4 N at 2.13–2.90 Å
Sn ×2 at 0.5721 0.5164 0.7520; neighbours 2 N at 2.09–2.25 Å, 2 Co at 2.56–2.58 Å
N ×2 at 0.4974 0.2385 0.2366; neighbours 4 Co at 1.89–2.05 Å, 1 Sn at 2.25 Å
N ×2 at 0.9919 0.2688 0.7366; neighbours 4 Co at 1.87–1.98 Å, 1 Sn at 2.30 Å
N ×2 at 0.9947 0.7004 0.7810; neighbours 4 Co at 1.81–1.98 Å, 1 Sn at 2.90 Å
N ×2 at 0.5266 0.8185 0.2741; neighbours 4 Co at 1.80–1.90 Å
N ×2 at 0.7531 0.1519 0.4914; neighbours 4 Co at 1.81–1.85 Å
N ×2 at 0.7610 0.2649 0.9972; neighbours 5 Co at 1.82–2.03 Å
N ×2 at 0.7354 0.7163 0.4868; neighbours 5 Co at 1.82–2.18 Å
N ×2 at 0.7468 0.8474 0.0090; neighbours 4 Co at 1.78–1.84 Å
N ×2 at 0.7293 0.4585 0.3390; neighbours 3 Co at 1.78–1.90 Å, 1 Sn at 2.09 Å
N ×2 at 0.7479 0.0512 0.8499; neighbours 3 Co at 1.80–1.91 Å, 1 Sn at 2.13 Å
N ×2 at 0.7596 0.9352 0.6442; neighbours 3 Co at 1.79–1.91 Å, 1 Sn at 2.16 Å
N ×2 at 0.8521 0.5698 0.0930; neighbours 4 Co at 1.78–1.92 Å
Volume 142.8 Å³ per formula unit, formation energy 4.93 eV per formula unit